Crystal structure (calculated, from a machine-learned potential, ±1.2 kcal/mol per atom)

### OsH21C9NO7
Space group P2_1/c (No. 14), 156 atoms in the conventional cell
Cell: a = 8.961 Å, b = 12.237 Å, c = 14.514 Å, β = 121.40 °
H ×4 at 0.7686 0.7365 0.0805
H ×4 at 0.9253 0.6583 0.0690
H ×4 at 0.7373 0.5938 0.0582
H ×4 at 0.4408 0.8368 0.4228
H ×4 at 0.2845 0.9215 0.4295
H ×4 at 0.4501 0.8530 0.5475
H ×4 at 0.1826 0.5836 0.7475
H ×4 at 0.1817 0.6986 0.6720
H ×4 at 0.9822 0.6386 0.6436
H ×4 at 0.4116 0.5536 0.5825
H ×4 at 0.6153 0.5549 0.5867
H ×4 at 0.5612 0.6650 0.6450
H ×4 at 0.4829 0.3773 0.6661
H ×4 at 0.6828 0.3582 0.7922
H ×4 at 0.6891 0.3784 0.6721
H ×4 at 0.8269 0.6387 0.8147
H ×4 at 0.8849 0.5305 0.7552
H ×4 at 0.8818 0.5068 0.8756
H ×4 at 0.5582 0.6353 0.8064
H ×4 at 0.4110 0.5224 0.7443
H ×4 at 0.6127 0.5038 0.8697
Os ×4 at 0.9982 0.6075 0.4274
C ×4 at 0.8518 0.6467 0.2648
C ×4 at 0.1383 0.7526 0.4635
C ×4 at 0.8348 0.6581 0.0975
C ×4 at 0.3639 0.8479 0.4603
C ×4 at 0.1172 0.6215 0.6676
C ×4 at 0.5483 0.5777 0.6284
C ×4 at 0.6212 0.3984 0.7140
C ×4 at 0.8221 0.5513 0.7998
C ×4 at 0.5469 0.5474 0.7932
N ×4 at 0.6350 0.5186 0.7337
O ×4 at 0.1562 0.5401 0.4134
O ×4 at 0.8357 0.6660 0.4425
O ×4 at 0.1251 0.5505 0.5931
O ×4 at 0.9383 0.6382 0.2118
O ×4 at 0.6975 0.6714 0.2168
O ×4 at 0.1280 0.8307 0.5120
O ×4 at 0.2549 0.7530 0.4307
Volume 339.6 Å³ per formula unit, formation energy −363 kcal/mol

* * *

Crystal structures (±0.05 eV per atom)

Y3NiSi3
Space group Imm2 (No. 44), 14 atoms in the conventional cell
Cell: a = 3.909 Å, b = 4.137 Å, c = 17.382 Å
Y ×2 at 0.5000 0.5000 0.1819; neighbours 2 Ni at 2.87 Å, 5 Si at 2.94–3.00 Å, 10 Y at 3.67–4.14 Å
Y ×2 at 0.0000 0.0000 0.3155; neighbours 7 Si at 2.93–3.07 Å, 10 Y at 3.67–4.14 Å
Y ×2 at 0.0000 0.5000 0.0014; neighbours 8 Si at 3.04–3.28 Å, 4 Ni at 3.07 Å, 8 Y at 3.70–4.14 Å
Si ×2 at 0.5000 0.5000 0.3547; neighbours 2 Si at 2.46 Å, 7 Y at 2.93–3.28 Å
Si ×2 at 0.0000 0.0000 0.1390; neighbours 2 Ni at 2.32 Å, 7 Y at 2.94–3.16 Å
Si ×2 at 0.0000 0.5000 0.4403; neighbours 1 Ni at 2.21 Å, 2 Si at 2.46 Å, 6 Y at 3.00–3.04 Å
Ni ×2 at 0.5000 0.0000 0.0673; neighbours 3 Si at 2.21–2.32 Å, 6 Y at 2.87–3.07 Å
Volume 140.5 Å³ per formula unit, formation energy -5.93 eV per formula unit

---

NaInBr4
Space group P2_12_12_1 (No. 19), 24 atoms in the conventional cell
Cell: a = 6.693 Å, b = 10.325 Å, c = 10.823 Å
Na ×4 at 0.0558 0.5309 0.1458; neighbours 7 Br at 2.92–3.66 Å
In ×4 at 0.5321 0.2564 0.2118; neighbours 4 Br at 2.50–2.52 Å
Br ×4 at 0.6577 0.2475 0.7905; neighbours 1 In at 2.51 Å, 2 Na at 3.03–3.12 Å
Br ×4 at 0.3221 0.5551 0.3843; neighbours 1 In at 2.52 Å, 2 Na at 3.08–3.15 Å
Br ×4 at 0.6468 0.4501 0.0931; neighbours 1 In at 2.50 Å, 1 Na at 2.92 Å
Br ×4 at 0.6890 0.2566 0.4212; neighbours 1 In at 2.50 Å, 2 Na at 2.98–3.66 Å
Volume 187.0 Å³ per formula unit, formation energy -7.53 eV per formula unit

---

Mg14NbSb
Space group P-6m2 (No. 187), 16 atoms in the conventional cell
Cell: a = 6.314 Å, c = 10.108 Å
Mg ×3 at 0.6690 0.8345 0.0000; neighbours 10 Mg at 3.08–3.18 Å, 2 Nb at 3.16 Å
Mg ×3 at 0.6654 0.8327 0.5000; neighbours 10 Mg at 3.12–3.18 Å, 2 Sb at 3.16 Å
Mg ×6 at 0.8286 0.1714 0.2446; neighbours 1 Nb at 3.04 Å, 10 Mg at 3.07–3.25 Å, 1 Sb at 3.13 Å
Mg ×2 at 0.3333 0.6667 0.2488; neighbours 12 Mg at 3.11–3.16 Å
Nb ×1 at 0.6667 0.3333 0.0000; neighbours 12 Mg at 3.04–3.16 Å
Sb ×1 at 0.6667 0.3333 0.5000; neighbours 12 Mg at 3.13–3.16 Å
Volume 349.0 Å³ per formula unit, formation energy 0.25 eV per formula unit
Same arrangement of atoms: Mg14MoMn, Mg14TiCr, Mg14MnZn, Mg14LaAl

---

ScSe2O10
Space group P1 (No. 1), 13 atoms in the conventional cell
Cell: a = 5.110 Å, b = 5.244 Å, c = 8.167 Å, α = 80.66 °, β = 81.77 °, γ = 64.85 °
Sc ×1 at 0.9609 0.0065 0.9947; neighbours 6 O at 2.04–2.15 Å
Se ×1 at 0.3417 0.3997 0.7969; neighbours 4 O at 1.60–1.65 Å
Se ×1 at 0.5681 0.6073 0.2015; neighbours 4 O at 1.62–1.67 Å
O ×1 at 0.6944 0.2319 0.8075; neighbours 1 Se at 1.64 Å, 1 Sc at 2.06 Å
O ×1 at 0.2550 0.7238 0.8400; neighbours 1 Se at 1.65 Å, 1 Sc at 2.06 Å
O ×1 at 0.2169 0.7664 0.1992; neighbours 1 Se at 1.63 Å, 1 Sc at 2.15 Å
O ×1 at 0.6842 0.2731 0.1788; neighbours 1 Se at 1.63 Å, 1 Sc at 2.15 Å
O ×1 at 0.2460 0.4043 0.6185; neighbours 1 Se at 1.60 Å
O ×1 at 0.6498 0.6211 0.3902; neighbours 1 Se at 1.67 Å
O ×1 at 0.1910 0.2502 0.9507; neighbours 1 Se at 1.64 Å, 1 Sc at 2.04 Å
O ×1 at 0.7231 0.7604 0.0575; neighbours 1 Se at 1.62 Å, 1 Sc at 2.08 Å
O ×1 at 0.3538 0.9650 0.4770; neighbours 1 O at 1.16 Å
O ×1 at 0.1152 0.9903 0.4875; neighbours 1 O at 1.16 Å
Volume 194.8 Å³ per formula unit, formation energy -14.86 eV per formula unit

---

LaH40C13N9O19
Space group P2_1/c (No. 14), 328 atoms in the conventional cell
Cell: a = 9.593 Å, b = 18.808 Å, c = 17.430 Å, β = 93.94 °
La: neighbours 12 O at 2.58–2.68 Å
H: neighbours 0 to 1 C at 1.08 Å, 0 to 1 O at 0.97 Å
C: neighbours 3 H at 1.08 Å, 0 to 1 N at 1.49 Å, 0 to 1 O at 1.42 Å
N: neighbours 0 to 4 C at 1.49 Å, 0 to 3 O at 1.22–1.27 Å
O: neighbours 0 to 1 N at 1.22–1.27 Å, 0 to 1 La at 2.58–2.68 Å, 0 to 1 H at 0.97 Å, 0 to 1 C at 1.42 Å
Volume 784.4 Å³ per formula unit, formation energy -33.30 eV per formula unit

---

MgV4O6
Space group Cmcm (No. 63), 44 atoms in the conventional cell
Cell: a = 2.882 Å, b = 9.743 Å, c = 15.136 Å
Mg ×4 at 0.0000 0.1537 0.7500; neighbours 6 O at 2.05–2.22 Å
V ×8 at 0.0000 0.3605 0.0446; neighbours 6 O at 2.03–2.11 Å
V ×8 at 0.5000 0.4034 0.6376; neighbours 6 O at 1.96–2.28 Å
O ×4 at 0.5000 0.5000 0.5000; neighbours 6 V at 2.09–2.28 Å
O ×8 at 0.5000 0.0434 0.8364; neighbours 3 V at 2.02 Å, 2 Mg at 2.22 Å
O ×8 at 0.0000 0.2788 0.9156; neighbours 5 V at 2.05–2.11 Å
O ×4 at 0.5000 0.3032 0.7500; neighbours 2 V at 1.96 Å, 2 Mg at 2.05 Å
Volume 106.2 Å³ per formula unit, formation energy -27.00 eV per formula unit